Crystal structures (computed, ±0.03 eV per atom)

### LiVPO4
Space group Fdd2 (No. 43), 56 atoms in the conventional cell
Cell: a = 5.540 Å, b = 11.312 Å, c = 9.225 Å
Li ×8 at 0.5000 0.5000 0.4454; neighbours 6 O at 2.07–2.40 Å
V ×8 at 0.2500 0.2500 0.0654; neighbours 6 O at 2.09–2.24 Å
P ×8 at 0.5000 0.5000 0.1271; neighbours 4 O at 1.53–1.55 Å
O ×16 at 0.3315 0.5728 0.2229; neighbours 1 P at 1.53 Å, 2 Li at 2.07–2.40 Å, 1 V at 2.19 Å
O ×16 at 0.1512 0.5757 0.5206; neighbours 1 P at 1.55 Å, 2 V at 2.09–2.24 Å, 1 Li at 2.22 Å
Volume 72.3 Å³ per formula unit, formation energy −17.32 eV per formula unit

### Li7V3P8O29
Space group P1 (No. 1), 94 atoms in the conventional cell
Cell: a = 9.584 Å, b = 9.598 Å, c = 13.745 Å, α = 90.26 °, β = 90.78 °, γ = 119.75 °
Li: neighbours 3 to 5 O at 1.85–2.35 Å
V: neighbours 6 O at 1.76–2.05 Å
P: neighbours 4 O at 1.48–1.61 Å
O: neighbours 1 to 2 P at 1.48–1.61 Å, 0 to 3 Li at 1.85–2.35 Å, 0 to 1 V at 1.76–2.05 Å
Volume 548.7 Å³ per formula unit, formation energy −120.77 eV per formula unit